## Relaxed crystal structures (calculated, machine-learned potential, ±0.7 kcal/mol per atom)

### ScI2
Space group P4_2/mnm (No. 136), 6 atoms in the conventional cell
Cell: a = 6.995 Å, c = 4.445 Å
Sc ×2 at 0.0000 0.0000 0.0000
I ×4 at 0.3013 0.3013 0.0000
Volume 108.7 Å³ per formula unit, formation energy -81 kcal/mol

### SeI2
Space group P4_2nm (No. 102), 6 atoms in the conventional cell
Cell: a = 7.249 Å, c = 4.391 Å
Se ×2 at 0.5000 0.5000 0.1287
I ×4 at 0.7857 0.7857 0.9359
Volume 115.4 Å³ per formula unit, formation energy 4 kcal/mol

### Ta3Se12I
Space group P4/mnc (No. 128), 64 atoms in the conventional cell
Cell: a = 9.438 Å, c = 19.043 Å
Ta ×8 at 0.0000 0.5000 0.0802
Ta ×4 at 0.0000 0.5000 0.2500
Se ×8 at 0.2240 0.4751 0.0000
Se ×16 at 0.2836 0.0474 0.3282
Se ×16 at 0.1248 0.3128 0.1606
Se ×8 at 0.3015 0.1128 0.0000
I ×4 at 0.0000 0.0000 0.1237
Volume 424.0 Å³ per formula unit, formation energy -222 kcal/mol